Crystal structures (calculated, machine-learned potential, ±0.03 eV per atom)

Li4Co3Sn3Sb2O16
Space group Cm (No. 8), 56 atoms in the conventional cell
Cell: a = 10.573 Å, b = 6.045 Å, c = 9.598 Å, β = 90.88 °
Li ×2 at 0.8430 0.5000 0.1046
Li ×2 at 0.5918 0.5000 0.0454
Li ×2 at 0.5051 0.5000 0.5041
Li ×2 at 0.6682 0.0000 0.5892
Co ×2 at 0.6665 0.5000 0.7798
Co ×4 at 0.5795 0.7592 0.2896
Sn ×4 at 0.9103 0.2519 0.7918
Sn ×2 at 0.8269 0.0000 0.2826
Sb ×2 at 0.8243 0.5000 0.5075
Sb ×2 at 0.6564 0.0000 0.0157
O ×4 at 0.9082 0.2549 0.4094
O ×2 at 0.9771 0.5000 0.6563
O ×2 at 0.8324 0.5000 0.9004
O ×2 at 0.9918 0.0000 0.6926
O ×2 at 0.9938 0.0000 0.1967
O ×4 at 0.7609 0.2780 0.6516
O ×2 at 0.8161 0.0000 0.8949
O ×2 at 0.6634 0.5000 0.4117
O ×4 at 0.7391 0.7759 0.1398
O ×2 at 0.6704 0.0000 0.3922
O ×4 at 0.5800 0.7521 0.9040
O ×2 at 0.5172 0.0000 0.1463
Volume 306.7 Å³ per formula unit, formation energy -51.57 eV per formula unit

Li4Co3Sn2Sb3O16
Space group Cm (No. 8), 56 atoms in the conventional cell
Cell: a = 10.649 Å, b = 6.083 Å, c = 9.694 Å, β = 91.02 °
Li ×2 at 0.3398 0.0000 0.1134
Li ×2 at 0.0244 0.0000 0.0207
Li ×2 at 0.0049 0.0000 0.4983
Li ×2 at 0.1762 0.5000 0.5916
Co ×4 at 0.0801 0.7433 0.2887
Co ×2 at 0.1698 0.0000 0.7840
Sn ×2 at 0.3207 0.0000 0.4974
Sn ×2 at 0.1554 0.5000 0.0208
Sb ×2 at 0.3269 0.5000 0.2849
Sb ×4 at 0.4158 0.2473 0.7855
O ×2 at 0.4839 0.0000 0.6626
O ×2 at 0.3418 0.0000 0.8953
O ×2 at 0.4951 0.5000 0.6859
O ×2 at 0.4874 0.5000 0.1967
O ×2 at 0.3375 0.5000 0.8962
O ×2 at 0.1553 0.0000 0.4079
O ×2 at 0.1760 0.5000 0.3943
O ×2 at 0.0152 0.5000 0.1547
O ×4 at 0.4076 0.2607 0.4061
O ×4 at 0.2672 0.2251 0.6601
O ×4 at 0.2473 0.7196 0.1545
O ×4 at 0.0769 0.7553 0.8989
Volume 313.9 Å³ per formula unit, formation energy -49.08 eV per formula unit

Li4Co3Ti3Sb2O16
Space group Cm (No. 8), 56 atoms in the conventional cell
Cell: a = 10.311 Å, b = 5.877 Å, c = 9.583 Å, β = 90.96 °
Li ×2 at 0.1602 0.5000 0.8967
Li ×2 at 0.4894 0.5000 0.9802
Li ×2 at 0.0027 0.0000 0.4945
Li ×2 at 0.3312 0.0000 0.4067
Ti ×2 at 0.1739 0.0000 0.7190
Ti ×4 at 0.0881 0.7471 0.2146
Co ×2 at 0.3277 0.5000 0.2099
Co ×4 at 0.4145 0.2413 0.7103
Sb ×2 at 0.1733 0.5000 0.4934
Sb ×2 at 0.3402 0.0000 0.9847
O ×2 at 0.0218 0.5000 0.3402
O ×2 at 0.1502 0.5000 0.1046
O ×2 at 0.0082 0.0000 0.3037
O ×2 at 0.0094 0.0000 0.7978
O ×2 at 0.1721 0.0000 0.1056
O ×2 at 0.3405 0.5000 0.5815
O ×2 at 0.3180 0.0000 0.6025
O ×2 at 0.4809 0.0000 0.8523
O ×4 at 0.0927 0.7479 0.5942
O ×4 at 0.2323 0.7264 0.3432
O ×4 at 0.2518 0.2186 0.8557
O ×4 at 0.4209 0.2461 0.0994
Volume 290.3 Å³ per formula unit, formation energy -63.47 eV per formula unit